DyPt2In polymorphs (calculated, ±3 kJ/mol)

A) P6_3/mmc, 79.3 Å³ per formula unit, relative energy 57.8 kJ/mol
   Dy: 6 Pt at 2.83 Å, 6 In at 3.41 Å, 8 Dy at 4.06–4.75 Å
   In: 8 Pt at 2.75–3.04 Å, 6 Dy at 3.41 Å
   Pt: 4 Pt at 2.63–3.09 Å, 4 In at 2.75–3.04 Å, 3 Dy at 2.83 Å
B) P6_3/mmc, 78.3 Å³ per formula unit, relative energy 0.0 kJ/mol
   Dy: 8 Pt at 2.97–3.01 Å, 6 In at 3.42 Å, 6 Dy at 4.52 Å
   In: 6 Pt at 2.72 Å, 6 Dy at 3.42 Å
   Pt: 3 In at 2.72 Å, 4 Pt at 2.86–3.05 Å, 4 Dy at 2.97–3.01 Å